Relaxed crystal structures (computed, ±0.9 kcal/mol per atom)

NaAlO3
Space group Pm-3m (No. 221), 5 atoms in the conventional cell
Cell: a = 3.712 Å
Na ×1 at 0.0000 0.0000 0.0000
Al ×1 at 0.5000 0.5000 0.5000
O ×3 at 0.5000 0.5000 0.0000
Volume 51.1 Å³ per formula unit, formation energy -216 kcal/mol

TcSO6F
Space group P2_1/c (No. 14), 36 atoms in the conventional cell
Cell: a = 6.878 Å, b = 8.026 Å, c = 8.869 Å, β = 97.72 °
Tc ×4 at 0.7396 0.6560 0.6542
S ×4 at 0.9050 0.2301 0.0664
O ×4 at 0.5688 0.9003 0.2631
O ×4 at 0.0361 0.1444 0.6387
O ×4 at 0.6403 0.8838 0.9737
O ×4 at 0.0358 0.8402 0.0700
O ×4 at 0.2508 0.3649 0.8348
O ×4 at 0.8441 0.1096 0.1710
F ×4 at 0.2809 0.8269 0.4924
Volume 121.3 Å³ per formula unit, formation energy -290 kcal/mol

KUSe2O8
Space group P2_1/c (No. 14), 48 atoms in the conventional cell
Cell: a = 8.359 Å, b = 9.928 Å, c = 11.897 Å, β = 126.77 °
K ×4 at 0.1696 0.4211 0.2871
U ×4 at 0.6985 0.2155 0.8732
Se ×4 at 0.3490 0.0427 0.5021
Se ×4 at 0.7866 0.8777 0.8887
O ×4 at 0.2039 0.1559 0.3895
O ×4 at 0.4370 0.0933 0.6601
O ×4 at 0.8400 0.0285 0.8481
O ×4 at 0.5982 0.8218 0.7271
O ×4 at 0.0263 0.2208 0.0775
O ×4 at 0.7719 0.4000 0.0342
O ×4 at 0.6282 0.1075 0.9587
O ×4 at 0.7581 0.3197 0.7801
Volume 197.7 Å³ per formula unit, formation energy -505 kcal/mol

KCr4O8
Space group I4/m (No. 87), 26 atoms in the conventional cell
Cell: a = 9.714 Å, c = 2.925 Å
K ×2 at 0.5000 0.5000 0.0000
Cr ×8 at 0.8486 0.3345 0.5000
O ×8 at 0.1535 0.7995 0.0000
O ×8 at 0.0398 0.3369 0.5000
Volume 138.0 Å³ per formula unit, formation energy -642 kcal/mol

Na3GdTi2Nb2O12
Space group Pmc2_1 (No. 26), 40 atoms in the conventional cell
Cell: a = 15.371 Å, b = 5.392 Å, c = 5.485 Å
Na ×4 at 0.2479 0.7517 0.9727
Na ×2 at 0.5000 0.2397 0.5051
Gd ×2 at 0.0000 0.2599 0.5531
Ti ×4 at 0.8719 0.7605 0.5197
Nb ×4 at 0.3736 0.7436 0.4800
O ×2 at 0.0000 0.8343 0.4732
O ×2 at 0.5000 0.8088 0.4967
O ×4 at 0.3569 0.9516 0.2108
O ×4 at 0.1350 0.9500 0.1964
O ×4 at 0.7527 0.3154 0.0223
O ×4 at 0.9032 0.4603 0.2790
O ×4 at 0.3883 0.4470 0.3067
Volume 227.3 Å³ per formula unit, formation energy -1395 kcal/mol

BeSe
Space group P-1 (No. 2), 4 atoms in the conventional cell
Cell: a = 3.636 Å, b = 3.639 Å, c = 7.615 Å, α = 89.40 °, β = 89.04 °, γ = 60.06 °
Be ×2 at 0.0073 0.5146 0.2506
Se ×2 at 0.6739 0.1808 0.2507
Volume 43.6 Å³ per formula unit, formation energy -36 kcal/mol

PbRe2O6
Space group R-3m (No. 166), 81 atoms in the conventional cell
Cell: a = 10.384 Å, c = 11.114 Å
Re ×18 at 0.6509 0.6509 0.5000
Pb ×6 at 0.0000 0.0000 0.3243
Pb ×3 at 0.6667 0.3333 0.3333
O ×18 at 0.8463 0.1537 0.5237
O ×18 at 0.0405 0.6667 0.6667
O ×18 at 0.0951 0.9049 0.8130
Volume 115.3 Å³ per formula unit, formation energy -314 kcal/mol

Dy3Al5O12
Space group Ia-3d (No. 230), 160 atoms in the conventional cell
Cell: a = 11.991 Å
Dy ×24 at 0.5000 0.7500 0.1250
Al ×24 at 0.6250 0.5000 0.2500
Al ×16 at 0.0000 0.0000 0.5000
O ×96 at 0.3989 0.6996 0.2809
Volume 215.5 Å³ per formula unit, formation energy -1704 kcal/mol